Median bond lengths in relaxed crystals (computed)

V–O: neighbours 3; average length, median 1.78 Å; average length, middle 80% 1.74–1.87 Å; crystals 4; example Na7V2O6. V–O: neighbours 4; average length, median 1.72 Å; average length, middle 80% 1.70–1.80 Å; crystals 1129; example Li3Cu2Fe4V6O24. V–O: neighbours 5; average length, median 1.96 Å; average length, middle 80% 1.82–2.11 Å; crystals 114; example Sr4MgV3O10. V–O: neighbours 6; average length, median 1.99 Å; average length, middle 80% 1.88–2.11 Å; crystals 2422; example NaCd3V4O12. V–O: neighbours 7; average length, median 2.09 Å; average length, middle 80% 2.00–2.10 Å; crystals 12; example LiV2C4O12. V–O: neighbours 8; average length, median 2.00 Å; average length, middle 80% 1.91–2.10 Å; crystals 4; example Na3VH28O22.